Crystal structures (computed, ±1.2 kcal/mol per atom)

VPO7
Space group P2_1/c (No. 14), 36 atoms in the conventional cell
Cell: a = 7.479 Å, b = 6.793 Å, c = 10.475 Å, β = 102.10 °
V ×4 at 0.9495 0.3957 0.7081
P ×4 at 0.1158 0.3683 0.0063
O ×4 at 0.2635 0.3816 0.9371
O ×4 at 0.0862 0.1897 0.0829
O ×4 at 0.0830 0.5660 0.0918
O ×4 at 0.4753 0.3421 0.2374
O ×4 at 0.7462 0.4007 0.6305
O ×4 at 0.9805 0.3650 0.2795
O ×4 at 0.5869 0.1377 0.8381
Volume 130.1 Å³ per formula unit, formation energy -351 kcal/mol

FeS2
Space group I-42d (No. 122), 12 atoms in the conventional cell
Cell: a = 5.051 Å, c = 9.396 Å
Fe ×4 at 0.0000 0.5000 0.7500
S ×8 at 0.7442 0.7500 0.6250
Volume 59.9 Å³ per formula unit, formation energy -5 kcal/mol

BaGa2Se4
Space group Cccm (No. 66), 28 atoms in the conventional cell
Cell: a = 6.254 Å, b = 11.212 Å, c = 11.273 Å
Ba ×4 at 0.0000 0.0000 0.7500
Ga ×8 at 0.0009 0.2583 0.0000
Se ×8 at 0.2500 0.2500 0.8363
Se ×8 at 0.2390 0.0862 0.5000
Volume 197.6 Å³ per formula unit, formation energy -212 kcal/mol

Li5MnP2O8F2
Space group P3 (No. 143), 54 atoms in the conventional cell
Cell: a = 9.744 Å, c = 6.705 Å
Li ×3 at 0.5064 0.5095 0.4824
Li ×1 at 0.6667 0.3333 0.5687
Li ×1 at 0.6667 0.3333 0.9549
Li ×1 at 0.3333 0.6667 0.4736
Li ×1 at 0.3333 0.6667 0.0754
Li ×3 at 0.8090 0.1623 0.7289
Li ×3 at 0.6509 0.8140 0.2994
Li ×1 at 0.0000 0.0000 0.7734
Li ×1 at 0.0000 0.0000 0.2498
Mn ×3 at 0.4990 0.4978 0.0111
P ×3 at 0.3721 0.1994 0.2720
P ×3 at 0.6297 0.8005 0.7585
O ×3 at 0.3267 0.3714 0.7989
O ×3 at 0.4739 0.3067 0.0959
O ×3 at 0.4541 0.2811 0.4656
O ×3 at 0.6678 0.6226 0.2403
O ×3 at 0.5474 0.7245 0.5623
O ×3 at 0.5256 0.6901 0.9320
O ×3 at 0.8286 0.0331 0.2638
O ×3 at 0.7959 0.8246 0.7640
F ×3 at 0.3673 0.5149 0.2394
F ×3 at 0.6343 0.4829 0.7920
Volume 183.8 Å³ per formula unit, formation energy -1110 kcal/mol

FeNi
Space group R-3m (No. 166), 6 atoms in the conventional cell
Cell: a = 2.511 Å, c = 12.358 Å
Fe ×3 at 0.3333 0.6667 0.6667
Ni ×3 at 0.6667 0.3333 0.8333
Volume 22.5 Å³ per formula unit, formation energy 0 kcal/mol

TiVO4
Space group Cc (No. 9), 48 atoms in the conventional cell
Cell: a = 7.518 Å, b = 7.517 Å, c = 10.122 Å, β = 111.24 °
Ti ×4 at 0.2477 0.3749 0.7414
Ti ×4 at 0.2463 0.8851 0.7583
V ×4 at 0.3833 0.8575 0.5050
V ×4 at 0.3878 0.3666 0.4949
O ×4 at 0.1515 0.3758 0.5407
O ×4 at 0.1331 0.8775 0.5339
O ×4 at 0.3534 0.3687 0.9663
O ×4 at 0.3528 0.8838 0.9593
O ×4 at 0.9820 0.1242 0.2125
O ×4 at 0.4718 0.1232 0.2026
O ×4 at 0.2722 0.3751 0.2974
O ×4 at 0.2682 0.8694 0.2876
Volume 66.6 Å³ per formula unit, formation energy -394 kcal/mol